Crystal structures (calculated, from a machine-learned potential, ±0.05 eV/atom)

### GaGe3
Space group Fm-3m (No. 225), 16 atoms in the conventional cell
Cell: a = 6.653 Å
Ga ×4; neighbours 8 Ge at 2.88 Å
Ge ×8; neighbours 4 Ga at 2.88 Å
Ge ×4
Volume 73.6 Å³ per formula unit, formation energy 0.342 eV/atom

### Na3BN2
Space group P2_1/c (No. 14), 24 atoms in the conventional cell
Cell: a = 5.676 Å, b = 7.890 Å, c = 7.814 Å, β = 111.29 °
Na ×4; neighbours 4 N at 2.39–2.45 Å
Na ×4; neighbours 4 N at 2.47–2.75 Å
Na ×4; neighbours 4 N at 2.45–2.61 Å
B ×4; neighbours 2 N at 1.35 Å
N ×4; neighbours 1 B at 1.35 Å, 6 Na at 2.39–2.61 Å
N ×4; neighbours 1 B at 1.35 Å, 6 Na at 2.44–2.75 Å
Volume 81.5 Å³ per formula unit, formation energy -0.596 eV/atom

### CuMoF6
Space group P-1 (No. 2), 8 atoms in the conventional cell
Cell: a = 4.936 Å, b = 5.083 Å, c = 5.424 Å, α = 62.30 °, β = 88.90 °, γ = 61.69 °
Cu ×1; neighbours 6 F at 1.88–2.19 Å
Mo ×1; neighbours 6 F at 1.91–2.01 Å
F ×2; neighbours 1 Cu at 1.88 Å, 1 Mo at 2.01 Å
F ×2; neighbours 1 Mo at 1.91 Å, 1 Cu at 2.19 Å
F ×2; neighbours 1 Mo at 1.94 Å, 1 Cu at 1.98 Å
Volume 102.5 Å³ per formula unit, formation energy -2.247 eV/atom

### CuErW2O8
Space group P2/c (No. 13), 24 atoms in the conventional cell
Cell: a = 4.997 Å, b = 5.772 Å, c = 10.810 Å, β = 112.85 °
Er ×2; neighbours 8 O at 2.20–2.82 Å
Cu ×2; neighbours 4 O at 2.07–2.14 Å
W ×4; neighbours 6 O at 1.78–2.24 Å
O ×4; neighbours 1 W at 1.78 Å, 1 Cu at 2.07 Å, 1 Er at 2.36 Å
O ×4; neighbours 2 W at 1.87–2.24 Å, 1 Cu at 2.14 Å, 1 Er at 2.82 Å
O ×4; neighbours 1 W at 1.78 Å, 1 Er at 2.22 Å
O ×4; neighbours 2 W at 1.96–2.09 Å, 1 Er at 2.20 Å
Volume 143.7 Å³ per formula unit, formation energy -2.437 eV/atom